Relaxed crystal structure (calculated, from a machine-learned potential, ±0.7 kcal/mol per atom)

Li2Bi2P2O9
Space group P2_1 (No. 4), 30 atoms in the conventional cell
Cell: a = 5.748 Å, b = 8.811 Å, c = 7.715 Å, β = 92.44 °
Li ×2 at 0.6062 0.5636 0.6503; neighbours 3 O at 1.92–1.97 Å
Li ×2 at 0.5441 0.6200 0.0672; neighbours 4 O at 1.92–2.10 Å
Bi ×2 at 0.8951 0.1859 0.6288; neighbours 5 O at 2.07–2.80 Å
Bi ×2 at 0.8960 0.2803 0.0846; neighbours 7 O at 2.09–2.89 Å
P ×2 at 0.1787 0.4373 0.8326; neighbours 4 O at 1.52–1.58 Å
P ×2 at 0.5127 0.8825 0.6578; neighbours 4 O at 1.51–1.55 Å
O ×2 at 0.4198 0.9192 0.8391; neighbours 1 P at 1.55 Å, 1 Li at 1.92 Å, 1 Bi at 2.29 Å
O ×2 at 0.7117 0.7704 0.6691; neighbours 1 P at 1.51 Å, 1 Li at 1.92 Å, 1 Bi at 2.89 Å
O ×2 at 0.2975 0.8193 0.5534; neighbours 1 P at 1.55 Å, 1 Bi at 2.11 Å
O ×2 at 0.4258 0.5333 0.4295; neighbours 1 P at 1.54 Å, 1 Li at 1.97 Å, 1 Bi at 2.31 Å
O ×2 at 0.0414 0.4331 0.6577; neighbours 1 P at 1.53 Å, 1 Bi at 2.34 Å
O ×2 at 0.7789 0.7719 0.1097; neighbours 1 P at 1.54 Å, 1 Li at 1.92 Å, 2 Bi at 2.45–2.80 Å
O ×2 at 0.2842 0.7379 0.1516; neighbours 1 Li at 1.95 Å, 2 Bi at 2.07–2.09 Å
O ×2 at 0.6149 0.0451 0.1679; neighbours 1 P at 1.52 Å, 2 Li at 1.94–2.10 Å, 1 Bi at 2.72 Å
O ×2 at 0.9899 0.0004 0.0277; neighbours 1 P at 1.58 Å, 2 Bi at 2.23–2.57 Å
Volume 195.2 Å³ per formula unit, formation energy -741 kcal/mol